Relaxed crystal structure (computed, ±0.03 eV per atom)

### Er6Si11N20O
Space group P31c (No. 159), 76 atoms in the conventional cell
Cell: a = 9.726 Å, c = 10.604 Å
Er ×6 at 0.1271 0.2632 0.1747; neighbours 6 N at 2.35–2.51 Å
Er ×6 at 0.2012 0.3987 0.5006; neighbours 1 O at 2.27 Å, 6 N at 2.40–3.14 Å
Si ×2 at 0.0000 0.0000 0.4346; neighbours 4 N at 1.73 Å
Si ×6 at 0.5363 0.0096 0.2452; neighbours 4 N at 1.73–1.77 Å
Si ×6 at 0.1315 0.5738 0.0059; neighbours 4 N at 1.72 Å
Si ×2 at 0.3333 0.6667 0.3119; neighbours 3 N at 1.69 Å, 1 O at 1.77 Å
Si ×6 at 0.3404 0.1567 0.3568; neighbours 4 N at 1.73 Å
N ×6 at 0.0156 0.1759 0.3777; neighbours 2 Si at 1.73–1.75 Å, 2 Er at 2.37–2.40 Å
N ×6 at 0.3652 0.2567 0.2155; neighbours 2 Si at 1.74–1.77 Å, 2 Er at 2.39 Å
N ×2 at 0.0000 0.0000 0.0982; neighbours 1 Si at 1.73 Å, 3 Er at 2.36 Å
N ×2 at 0.3333 0.6667 0.0378; neighbours 3 Si at 1.74 Å
N ×6 at 0.3135 0.4856 0.2894; neighbours 2 Si at 1.69–1.74 Å, 2 Er at 2.35–2.45 Å
N ×6 at 0.3642 0.2760 0.4867; neighbours 2 Si at 1.72–1.74 Å, 2 Er at 2.37–2.42 Å
N ×6 at 0.4767 0.0911 0.3628; neighbours 3 Si at 1.73 Å, 1 Er at 3.14 Å
N ×6 at 0.0090 0.4310 0.1133; neighbours 2 Si at 1.73 Å, 2 Er at 2.47–2.51 Å
O ×2 at 0.3333 0.6667 0.4792; neighbours 1 Si at 1.77 Å, 3 Er at 2.27 Å
Volume 434.3 Å³ per formula unit, formation energy −61.35 eV per formula unit